## Crystal structures (calculated, ±1.2 kcal/mol per atom)

### LaPm3
Space group I4/mmm (No. 139), 8 atoms in the conventional cell
Cell: a = 5.129 Å, c = 10.202 Å
La ×2 at 0.0000 0.0000 0.0000
Pm ×4 at 0.5000 0.0000 0.7500
Pm ×2 at 0.5000 0.5000 0.0000
Volume 134.2 Å³ per formula unit, formation energy 3 kcal/mol

### LaPmTl2
Space group Fm-3m (No. 225), 16 atoms in the conventional cell
Cell: a = 7.748 Å
La ×4 at 0.5000 0.0000 0.5000
Pm ×4 at 0.0000 0.0000 0.5000
Tl ×8 at 0.7500 0.2500 0.7500
Volume 116.3 Å³ per formula unit, formation energy −52 kcal/mol

### LaPmZn2
Space group Fm-3m (No. 225), 16 atoms in the conventional cell
Cell: a = 7.372 Å
La ×4 at 0.0000 0.0000 0.5000
Pm ×4 at 0.0000 0.5000 0.5000
Zn ×8 at 0.7500 0.2500 0.2500
Volume 100.2 Å³ per formula unit, formation energy −29 kcal/mol

### LaPr3
Space group Pm-3m (No. 221), 4 atoms in the conventional cell
Cell: a = 5.157 Å
La ×1 at 0.5000 0.5000 0.5000
Pr ×3 at 0.5000 0.0000 0.0000
Volume 137.2 Å³ per formula unit, formation energy 3 kcal/mol

### LaPr3
Space group I4/mmm (No. 139), 8 atoms in the conventional cell
Cell: a = 5.162 Å, c = 10.296 Å
La ×2 at 0.0000 0.0000 0.0000
Pr ×4 at 0.0000 0.5000 0.2500
Pr ×2 at 0.5000 0.5000 0.0000
Volume 137.2 Å³ per formula unit, formation energy 3 kcal/mol

### LaPrTl2
Space group Fm-3m (No. 225), 16 atoms in the conventional cell
Cell: a = 7.782 Å
La ×4 at 0.5000 0.0000 0.0000
Pr ×4 at 0.5000 0.0000 0.5000
Tl ×8 at 0.2500 0.2500 0.7500
Volume 117.8 Å³ per formula unit, formation energy −52 kcal/mol

### LaPrZn2
Space group Fm-3m (No. 225), 16 atoms in the conventional cell
Cell: a = 7.408 Å
La ×4 at 0.0000 0.0000 0.0000
Pr ×4 at 0.5000 0.0000 0.0000
Zn ×8 at 0.2500 0.2500 0.2500
Volume 101.6 Å³ per formula unit, formation energy −28 kcal/mol

### La4Pt
Space group I4_1/amd (No. 141), 20 atoms in the conventional cell, origin choice 2
Cell: a = 9.099 Å, c = 8.423 Å
La ×16 at 0.6972 0.2500 0.9626
Pt ×4 at 0.0000 0.7500 0.1250
Volume 174.4 Å³ per formula unit, formation energy −42 kcal/mol